Relaxed crystal structures (calculated, ±0.07 eV/atom)

### Sc6Ir7Ga16
Space group Fm-3m (No. 225), 116 atoms in the conventional cell
Cell: a = 12.296 Å
Sc ×24 at 0.5000 0.5000 0.7133; neighbours 8 Ga at 2.83–2.93 Å, 5 Ir at 3.11–3.53 Å, 4 Sc at 3.71 Å
Ga ×32 at 0.1223 0.6223 0.3777; neighbours 4 Ir at 2.60–2.68 Å, 6 Ga at 2.77–3.01 Å, 3 Sc at 2.93 Å
Ga ×32 at 0.3422 0.8422 0.1578; neighbours 3 Ir at 2.52 Å, 3 Ga at 2.77 Å, 3 Sc at 2.83 Å
Ir ×4 at 0.5000 0.5000 0.0000; neighbours 8 Ga at 2.60 Å, 6 Sc at 3.53 Å
Ir ×24 at 0.7500 0.7500 0.0000; neighbours 8 Ga at 2.52–2.68 Å, 4 Sc at 3.11 Å
Volume 464.8 Å³ per formula unit, formation energy -0.691 eV/atom
Same arrangement of atoms: Zr6Ru7Ga16, Hf6Co7Ga16, Ti6Os7Al16, Sc6Os7Al16

### ThIrGa
Space group P-62m (No. 189), 9 atoms in the conventional cell
Cell: a = 7.196 Å, c = 4.051 Å
Th ×3 at 0.4145 0.4145 0.5000; neighbours 6 Ir at 2.97–4.21 Å, 6 Ga at 3.23–3.29 Å, 6 Th at 3.75–4.05 Å
Ga ×3 at 0.7632 0.7632 0.0000; neighbours 4 Ir at 2.65–2.81 Å, 2 Ga at 2.95 Å, 6 Th at 3.23–3.29 Å
Ir ×2 at 0.6667 0.3333 0.0000; neighbours 3 Ga at 2.81 Å, 6 Th at 2.97 Å
Ir ×1 at 0.0000 0.0000 0.5000; neighbours 6 Ga at 2.65 Å, 6 Th at 2.98–4.21 Å
Volume 60.6 Å³ per formula unit, formation energy -0.931 eV/atom
Same arrangement of atoms: UNiGa, SmCuAl

### TiIr2Ga
Space group I4/mmm (No. 139), 8 atoms in the conventional cell
Cell: a = 4.071 Å, c = 6.849 Å
Ti ×2 at 0.5000 0.5000 0.5000; neighbours 8 Ir at 2.66 Å, 6 Ga at 2.88–3.42 Å
Ga ×2 at 0.0000 0.0000 0.5000; neighbours 8 Ir at 2.66 Å, 6 Ti at 2.88–3.42 Å
Ir ×4 at 0.5000 0.0000 0.2500; neighbours 4 Ga at 2.66 Å, 4 Ti at 2.66 Å, 6 Ir at 2.88–3.42 Å
Volume 56.7 Å³ per formula unit, formation energy -0.815 eV/atom
Same arrangement of atoms: FeRh2Sn

### Tm3Ir3Ga8
Space group Immm (No. 71), 28 atoms in the conventional cell
Cell: a = 4.131 Å, b = 9.665 Å, c = 12.206 Å
Tm ×2 at 0.5000 0.5000 0.5000; neighbours 12 Ga at 3.14–3.19 Å, 4 Ir at 3.39 Å, 4 Tm at 4.02–4.13 Å
Tm ×4 at 0.5000 0.5000 0.1704; neighbours 4 Ir at 2.93–2.99 Å, 12 Ga at 2.98–3.73 Å, 4 Tm at 4.02–4.16 Å
Ga ×8 at 0.5000 0.2146 0.3767; neighbours 3 Ir at 2.56 Å, 4 Ga at 2.62–3.01 Å, 4 Tm at 2.98–3.73 Å
Ga ×8 at 0.0000 0.6294 0.6704; neighbours 4 Ga at 2.50–2.65 Å, 1 Ir at 2.53 Å, 5 Tm at 3.10–3.58 Å
Ir ×2 at 0.5000 0.0000 0.5000; neighbours 4 Ga at 2.56 Å, 4 Tm at 2.93 Å, 4 Ir at 2.98 Å
Ir ×4 at 0.0000 0.7778 0.5000; neighbours 6 Ga at 2.53–2.56 Å, 2 Ir at 2.98 Å, 4 Tm at 2.99–3.39 Å
Volume 243.7 Å³ per formula unit, formation energy -0.731 eV/atom

### Tm2Ir3Ga9
Space group Cmcm (No. 63), 56 atoms in the conventional cell
Cell: a = 12.898 Å, b = 7.477 Å, c = 9.368 Å
Tm ×8 at 0.6644 0.3339 0.7500; neighbours 11 Ga at 2.96–3.09 Å, 6 Ir at 3.39–3.42 Å, 3 Tm at 4.24–4.34 Å
Ga ×4 at 0.5000 0.6272 0.7500; neighbours 2 Ir at 2.53 Å, 6 Ga at 2.70 Å, 2 Tm at 3.05 Å
Ga ×16 at 0.8324 0.1671 0.5795; neighbours 3 Ir at 2.53–2.61 Å, 5 Ga at 2.70–2.91 Å, 3 Tm at 2.96–3.09 Å
Ga ×8 at 0.5000 0.8322 0.0658; neighbours 3 Ir at 2.56–2.62 Å, 5 Ga at 2.76–2.84 Å, 2 Tm at 3.00 Å
Ga ×8 at 0.3956 0.9431 0.7500; neighbours 2 Ir at 2.53 Å, 6 Ga at 2.69–2.76 Å, 2 Tm at 3.02–3.09 Å
Ir ×8 at 0.6716 0.0000 0.5000; neighbours 8 Ga at 2.53–2.62 Å, 4 Tm at 3.39–3.42 Å
Ir ×4 at 0.5000 0.5000 0.5000; neighbours 8 Ga at 2.53–2.61 Å, 4 Tm at 3.39 Å
Volume 225.9 Å³ per formula unit, formation energy -0.748 eV/atom

### U2Ir3Ga9
Space group Cmcm (No. 63), 56 atoms in the conventional cell
Cell: a = 13.043 Å, b = 7.565 Å, c = 9.376 Å
U ×8 at 0.6642 0.8336 0.2500; neighbours 11 Ga at 3.00–3.14 Å, 6 Ir at 3.42–3.45 Å, 3 U at 4.28–4.39 Å
Ga ×4 at 0.5000 0.1294 0.2500; neighbours 2 Ir at 2.54 Å, 6 Ga at 2.72 Å, 2 U at 3.10 Å
Ga ×16 at 0.3331 0.1679 0.0780; neighbours 3 Ir at 2.57–2.62 Å, 5 Ga at 2.72–2.93 Å, 3 U at 3.00–3.08 Å
Ga ×8 at 0.5000 0.3334 0.5647; neighbours 3 Ir at 2.59–2.64 Å, 5 Ga at 2.78–2.85 Å, 2 U at 3.03 Å
Ga ×8 at 0.3967 0.4427 0.2500; neighbours 2 Ir at 2.54 Å, 6 Ga at 2.70–2.78 Å, 2 U at 3.06–3.14 Å
Ir ×8 at 0.6712 0.5000 0.0000; neighbours 8 Ga at 2.54–2.64 Å, 4 U at 3.42–3.45 Å
Ir ×4 at 0.5000 0.0000 0.0000; neighbours 8 Ga at 2.54–2.62 Å, 4 U at 3.42 Å
Volume 231.3 Å³ per formula unit, formation energy -0.604 eV/atom

### Y2Ir3Ga9
Space group Cmcm (No. 63), 56 atoms in the conventional cell
Cell: a = 12.930 Å, b = 7.504 Å, c = 9.418 Å
Y ×8 at 0.6640 0.8337 0.7500; neighbours 11 Ga at 2.98–3.11 Å, 6 Ir at 3.41–3.44 Å, 3 Y at 4.24–4.36 Å
Ga ×4 at 0.5000 0.1284 0.7500; neighbours 2 Ir at 2.54 Å, 6 Ga at 2.72 Å, 2 Y at 3.06 Å
Ga ×16 at 0.3327 0.1675 0.5783; neighbours 3 Ir at 2.54–2.61 Å, 5 Ga at 2.72–2.91 Å, 3 Y at 2.98–3.09 Å
Ga ×8 at 0.5000 0.3328 0.0633; neighbours 3 Ir at 2.57–2.62 Å, 5 Ga at 2.78–2.83 Å, 2 Y at 3.02 Å
Ga ×8 at 0.3960 0.4429 0.7500; neighbours 2 Ir at 2.55 Å, 6 Ga at 2.69–2.78 Å, 2 Y at 3.03–3.11 Å
Ir ×8 at 0.6715 0.5000 0.5000; neighbours 8 Ga at 2.54–2.62 Å, 4 Y at 3.41–3.44 Å
Ir ×4 at 0.5000 0.0000 0.5000; neighbours 8 Ga at 2.54–2.61 Å, 4 Y at 3.41 Å
Volume 228.4 Å³ per formula unit, formation energy -0.764 eV/atom

### YIrGa
Space group Pnma (No. 62), 12 atoms in the conventional cell
Cell: a = 6.797 Å, b = 4.311 Å, c = 7.644 Å
Y ×4 at 0.4809 0.7500 0.6898; neighbours 6 Ir at 2.86–3.60 Å, 6 Ga at 3.07–3.20 Å, 6 Y at 3.52–4.31 Å
Ga ×4 at 0.8400 0.7500 0.4292; neighbours 4 Ir at 2.58–2.63 Å, 6 Y at 3.07–3.20 Å
Ir ×4 at 0.7252 0.7500 0.1074; neighbours 4 Ga at 2.58–2.63 Å, 6 Y at 2.86–3.60 Å
Volume 56.0 Å³ per formula unit, formation energy -0.892 eV/atom